Relaxed crystal structures (calculated, ±5 kJ/mol per atom)

LaAs2
Space group Cc (No. 9), 48 atoms in the conventional cell
Cell: a = 12.829 Å, b = 14.379 Å, c = 9.044 Å, β = 134.80 °
La ×4 at 0.2093 0.4594 0.0778
La ×4 at 0.3145 0.0421 0.3829
La ×4 at 0.3937 0.2793 0.6801
La ×4 at 0.5991 0.3023 0.2834
As ×4 at 0.0011 0.1264 0.0005
As ×4 at 0.0218 0.0232 0.2509
As ×4 at 0.1054 0.3725 0.2749
As ×4 at 0.1901 0.1187 0.5668
As ×4 at 0.1993 0.2482 0.2068
As ×4 at 0.7902 0.1285 0.3628
As ×4 at 0.4117 0.1239 0.1746
As ×4 at 0.5264 0.1261 0.0376
Volume 74.0 Å³ per formula unit, formation energy -346 kJ/mol

Ni2LaAsN
Space group Cmcm (No. 63), 20 atoms in the conventional cell
Cell: a = 3.693 Å, b = 11.381 Å, c = 6.964 Å
La ×4 at 0.5000 0.4616 0.2500
Ni ×8 at 0.5000 0.1682 0.4464
As ×4 at 0.0000 0.2328 0.2500
N ×4 at 0.0000 0.5000 0.5000
Volume 73.2 Å³ per formula unit, formation energy -400 kJ/mol

Na3LaAs2O8
Space group Pca2_1 (No. 29), 112 atoms in the conventional cell
Cell: a = 14.181 Å, b = 5.546 Å, c = 19.345 Å
Na ×4 at 0.7863 0.0216 0.5048
Na ×4 at 0.0476 0.0247 0.8536
Na ×4 at 0.1377 0.0162 0.6737
Na ×4 at 0.2014 0.5375 0.7665
Na ×4 at 0.0340 0.4550 0.6145
Na ×4 at 0.1119 0.5111 0.9483
La ×4 at 0.3883 0.0654 0.6975
La ×4 at 0.3606 0.4435 0.9262
As ×4 at 0.5269 0.0373 0.5197
As ×4 at 0.7703 0.0147 0.8459
As ×4 at 0.4787 0.5232 0.7770
As ×4 at 0.2758 0.5412 0.6034
O ×4 at 0.1915 0.4132 0.6513
O ×4 at 0.5349 0.2914 0.7389
O ×4 at 0.1307 0.0974 0.5012
O ×4 at 0.2155 0.2113 0.8878
O ×4 at 0.5361 0.3377 0.5056
O ×4 at 0.5571 0.0852 0.9700
O ×4 at 0.0102 0.2202 0.7375
O ×4 at 0.3794 0.4027 0.6193
O ×4 at 0.3619 0.4720 0.7727
O ×4 at 0.3871 0.0373 0.8478
O ×4 at 0.7837 0.1608 0.6220
O ×4 at 0.7386 0.0216 0.7623
O ×4 at 0.0079 0.4600 0.8611
O ×4 at 0.0059 0.0164 0.6041
O ×4 at 0.2390 0.7241 0.8830
O ×4 at 0.2563 0.5248 0.5177
Volume 190.2 Å³ per formula unit, formation energy -3111 kJ/mol

LaNi2As2
Space group P4/nmm (No. 129), 10 atoms in the conventional cell, origin choice 2
Cell: a = 4.230 Å, c = 9.443 Å
La ×2 at 0.7500 0.7500 0.7482
Ni ×2 at 0.2500 0.2500 0.8845
Ni ×2 at 0.7500 0.2500 0.5000
As ×2 at 0.2500 0.2500 0.6288
As ×2 at 0.7500 0.2500 0.0000
Volume 84.5 Å³ per formula unit, formation energy -471 kJ/mol
Same arrangement of atoms: UPt2Ge2, CePd2Al2, SmPt2Ge2, SmIr2P2

NiLaAsO
Space group P4/nmm (No. 129), 8 atoms in the conventional cell, origin choice 2
Cell: a = 4.097 Å, c = 8.202 Å
La ×2 at 0.2500 0.2500 0.8531
Ni ×2 at 0.2500 0.7500 0.5000
As ×2 at 0.2500 0.2500 0.3599
O ×2 at 0.2500 0.7500 0.0000
Volume 68.8 Å³ per formula unit, formation energy -791 kJ/mol
Same arrangement of atoms: NiLaPO

NiLa2As2O
Space group C2/m (No. 12), 12 atoms in the conventional cell
Cell: a = 10.704 Å, b = 3.727 Å, c = 6.568 Å, β = 109.85 °
La ×4 at 0.1375 0.0000 0.7059
Ni ×2 at 0.0000 0.5000 0.0000
As ×4 at 0.1271 0.0000 0.1789
O ×2 at 0.0000 0.5000 0.5000
Volume 123.2 Å³ per formula unit, formation energy -951 kJ/mol

LaAsO4
Space group I4_1/a (No. 88), 24 atoms in the conventional cell, origin choice 2
Cell: a = 5.162 Å, c = 11.809 Å
La ×4 at 0.0000 0.2500 0.6250
As ×4 at 0.5000 0.7500 0.6250
O ×16 at 0.7440 0.8787 0.5483
Volume 78.7 Å³ per formula unit, formation energy -1579 kJ/mol
Same arrangement of atoms: CdMoO4, EuVO4, HoCrO4, CeVO4

LaAsO3
Space group P2_1/m (No. 11), 10 atoms in the conventional cell
Cell: a = 4.415 Å, b = 5.286 Å, c = 6.191 Å, β = 105.32 °
La ×2 at 0.3359 0.7500 0.7050
As ×2 at 0.0792 0.7500 0.1468
O ×2 at 0.6730 0.7500 0.1213
O ×4 at 0.1935 0.5025 0.3410
Volume 69.7 Å³ per formula unit, formation energy -1333 kJ/mol